## Relaxed crystal structures (calculated, machine-learned potential, ±0.05 eV/atom)

Mo2H33C13N4S2Cl3O5
Space group P-1 (No. 2), 124 atoms in the conventional cell
Cell: a = 8.500 Å, b = 11.544 Å, c = 13.959 Å, α = 72.22 °, β = 78.62 °, γ = 77.47 °
Mo: neighbours 2 to 3 O at 1.69–2.26 Å, 2 S at 2.30–2.32 Å, 1 to 2 Cl at 2.48–2.53 Å, 1 Mo at 2.81 Å
H: neighbours 1 C at 1.08 Å
C: neighbours 1 to 3 H at 1.08 Å, 0 to 1 O at 1.24 Å, 1 N at 1.32–1.49 Å
S: neighbours 2 Mo at 2.30–2.32 Å
N: neighbours 3 to 4 C at 1.32–1.49 Å
Cl: neighbours 1 Mo at 2.48–2.53 Å
O: neighbours 1 Mo at 1.69–2.26 Å, 0 to 1 C at 1.24 Å
Volume 630.2 Å³ per formula unit, formation energy −0.426 eV/atom

---

CH6ClN
Space group Pbcm (No. 57), 36 atoms in the conventional cell
Cell: a = 8.478 Å, b = 6.446 Å, c = 6.323 Å
H ×4 at 0.6632 0.6928 0.7500; neighbours 1 N at 1.03 Å
H ×8 at 0.6504 0.4701 0.8827; neighbours 1 N at 1.02 Å
H ×4 at 0.9006 0.3589 0.7500; neighbours 1 C at 1.08 Å
H ×8 at 0.9147 0.5972 0.6090; neighbours 1 C at 1.08 Å
C ×4 at 0.8694 0.5222 0.7500; neighbours 3 H at 1.08 Å, 1 N at 1.47 Å
N ×4 at 0.6961 0.5386 0.7500; neighbours 3 H at 1.02 Å, 1 C at 1.47 Å
Cl ×4 at 0.3194 0.5306 0.7500
Volume 86.4 Å³ per formula unit, formation energy −0.442 eV/atom

---

C9HCl7N10
Space group C2/c (No. 15), 108 atoms in the conventional cell
Cell: a = 7.159 Å, b = 13.472 Å, c = 16.836 Å, β = 95.59 °
H ×4 at 0.0000 0.3276 0.2500; neighbours 1 N at 1.03 Å
C ×8 at 0.3997 0.0272 0.1952; neighbours 2 N at 1.33 Å, 1 Cl at 1.70 Å
C ×4 at 0.5000 0.1696 0.2500; neighbours 2 N at 1.33 Å, 1 Cl at 1.71 Å
C ×8 at 0.0283 0.2053 0.3227; neighbours 3 N at 1.34–1.37 Å
C ×8 at 0.1334 0.0791 0.3996; neighbours 2 N at 1.32 Å, 1 Cl at 1.71 Å
C ×8 at 0.0233 0.2134 0.4542; neighbours 2 N at 1.32 Å, 1 Cl at 1.72 Å
N ×8 at 0.3943 0.1255 0.1912; neighbours 2 C at 1.33 Å
N ×8 at 0.0147 0.2591 0.1147; neighbours 2 C at 1.32–1.34 Å
N ×8 at 0.0948 0.1231 0.4667; neighbours 2 C at 1.33 Å
N ×4 at 0.0000 0.4732 0.2500; neighbours 2 C at 1.33 Å
N ×8 at 0.1057 0.1149 0.3264; neighbours 2 C at 1.32–1.34 Å
N ×4 at 0.0000 0.2515 0.2500; neighbours 1 H at 1.03 Å, 2 C at 1.37 Å
Cl ×8 at 0.4754 0.2230 0.0381; neighbours 1 C at 1.72 Å
Cl ×4 at 0.5000 0.2963 0.2500; neighbours 1 C at 1.71 Å
Cl ×8 at 0.2637 0.4645 0.0908; neighbours 1 C at 1.71 Å
Cl ×8 at 0.2328 0.4647 0.3776; neighbours 1 C at 1.70 Å
Volume 404.0 Å³ per formula unit, formation energy 0.060 eV/atom

---

C6H21Cl3N2
Space group P2_1 (No. 4), 64 atoms in the conventional cell
Cell: a = 5.311 Å, b = 10.231 Å, c = 11.180 Å, β = 91.40 °
H ×2 at 0.5378 0.7308 0.6838; neighbours 1 C at 1.09 Å
H ×2 at 0.5221 0.3869 0.0999; neighbours 1 C at 1.09 Å
H ×2 at 0.5589 0.6669 0.2135; neighbours 1 C at 1.09 Å
H ×2 at 0.5775 0.8377 0.4014; neighbours 1 C at 1.09 Å
H ×2 at 0.5834 0.5791 0.4520; neighbours 1 C at 1.09 Å
H ×2 at 0.6098 0.3446 0.8993; neighbours 1 N at 1.04 Å
H ×2 at 0.6207 0.5076 0.7064; neighbours 1 N at 1.04 Å
H ×2 at 0.6969 0.7544 0.9019; neighbours 1 C at 1.09 Å
H ×2 at 0.6283 0.1071 0.0448; neighbours 1 C at 1.09 Å
H ×2 at 0.7608 0.8960 0.9903; neighbours 1 C at 1.09 Å
H ×2 at 0.7121 0.1933 0.4205; neighbours 1 C at 1.09 Å
H ×2 at 0.7350 0.1452 0.2675; neighbours 1 C at 1.09 Å
H ×2 at 0.7438 0.6219 0.0879; neighbours 1 C at 1.09 Å
H ×2 at 0.7787 0.4537 0.5161; neighbours 1 C at 1.09 Å
H ×2 at 0.8081 0.1366 0.9142; neighbours 1 C at 1.09 Å
H ×2 at 0.7709 0.9545 0.4794; neighbours 1 C at 1.09 Å
H ×2 at 0.8101 0.9279 0.3233; neighbours 1 C at 1.09 Å
H ×2 at 0.8316 0.6209 0.5550; neighbours 1 C at 1.09 Å
H ×2 at 0.8080 0.7705 0.1663; neighbours 1 C at 1.09 Å
H ×2 at 0.8524 0.2367 0.0438; neighbours 1 C at 1.09 Å
H ×2 at 0.9330 0.0337 0.6949; neighbours 1 Cl at 1.38 Å
C ×2 at 0.6141 0.8321 0.9543; neighbours 3 H at 1.09 Å, 1 N at 1.48 Å
C ×2 at 0.6079 0.1605 0.3410; neighbours 3 H at 1.09 Å, 1 N at 1.48 Å
C ×2 at 0.6617 0.7024 0.1372; neighbours 3 H at 1.09 Å, 1 N at 1.48 Å
C ×2 at 0.6754 0.9306 0.3950; neighbours 3 H at 1.09 Å, 1 N at 1.48 Å
C ×2 at 0.6905 0.5479 0.5311; neighbours 3 H at 1.09 Å, 1 N at 1.48 Å
C ×2 at 0.7171 0.1810 0.9902; neighbours 3 H at 1.09 Å, 1 N at 1.48 Å
N ×2 at 0.5183 0.2708 0.9448; neighbours 1 H at 1.04 Å, 3 C at 1.48 Å
N ×2 at 0.5142 0.5340 0.6310; neighbours 1 H at 1.04 Å, 3 C at 1.48 Å
Cl ×2 at 0.8450 0.5038 0.8620
Cl ×2 at 0.8428 0.1964 0.6485
Cl ×2 at 0.0003 0.9084 0.7301; neighbours 1 H at 1.38 Å
Volume 303.6 Å³ per formula unit, formation energy −0.320 eV/atom


## Relaxed crystal structure (±1.2 kcal/mol per atom)

C3H14Cl5N
Space group Cc (No. 9), 92 atoms in the conventional cell
Cell: a = 7.249 Å, b = 13.228 Å, c = 12.227 Å, β = 105.86 °
H ×4 at 0.5996 0.7061 0.3296; neighbours 1 N at 1.03 Å
H ×4 at 0.9107 0.5105 0.1838; neighbours 1 Cl at 1.30 Å
H ×4 at 0.8590 0.8652 0.2082; neighbours 1 Cl at 1.31 Å
H ×4 at 0.6041 0.9368 0.3810; neighbours 1 Cl at 1.30 Å
H ×4 at 0.4920 0.7806 0.0596; neighbours 1 Cl at 1.30 Å
H ×4 at 0.3320 0.7841 0.3692; neighbours 1 C at 1.08 Å
H ×4 at 0.5129 0.7508 0.4953; neighbours 1 C at 1.09 Å
H ×4 at 0.3036 0.6743 0.4474; neighbours 1 C at 1.09 Å
H ×4 at 0.4414 0.5854 0.1947; neighbours 1 C at 1.09 Å
H ×4 at 0.2891 0.6901 0.2015; neighbours 1 C at 1.09 Å
H ×4 at 0.2627 0.5740 0.2694; neighbours 1 C at 1.09 Å
H ×4 at 0.7070 0.6025 0.4960; neighbours 1 C at 1.08 Å
H ×4 at 0.6838 0.5336 0.3678; neighbours 1 C at 1.08 Å
H ×4 at 0.5025 0.5244 0.4413; neighbours 1 C at 1.09 Å
C ×4 at 0.4057 0.7222 0.4214; neighbours 3 H at 1.08 Å, 1 N at 1.49 Å
C ×4 at 0.3637 0.6247 0.2462; neighbours 3 H at 1.09 Å, 1 N at 1.49 Å
C ×4 at 0.6072 0.5736 0.4193; neighbours 3 H at 1.08 Å, 1 N at 1.49 Å
N ×4 at 0.5028 0.6600 0.3526; neighbours 1 H at 1.03 Å, 3 C at 1.49 Å
Cl ×4 at 0.5671 0.8634 0.2165
Cl ×4 at 0.8314 0.5994 0.1708; neighbours 1 H at 1.30 Å
Cl ×4 at 0.0364 0.8714 0.2033; neighbours 1 H at 1.31 Å
Cl ×4 at 0.6156 0.9888 0.4729; neighbours 1 H at 1.30 Å
Cl ×4 at 0.4391 0.7291 0.9652; neighbours 1 H at 1.30 Å
Volume 282.0 Å³ per formula unit, formation energy -227 kcal/mol